Lowest-energy products of mixtures of solids, 0 K (computed, from a machine-learned potential)

Li2S + US3: no products of lower energy found

KBr + Hg: no products of lower energy found

Nd2O3 + Dy2O3: no products of lower energy found

EuI2 + HoI3: no products of lower energy found

---

Bi2Se3 + 6 Li = 2 Bi + 3 Li2Se
Formation energies (kcal/mol): Bi2Se3 -35.2; Li 0.0; Bi 0.0; Li2Se -100.5.
ΔE = 2×(0.0) + 3×(-100.5) − 1×(-35.2) − 6×(0.0) ≈ -266 ± 10 kcal/mol

NdCl3 + Fe: no products of lower energy found

MgSe + Ce = Mg + CeSe
Formation energies (kcal/mol): MgSe -70; Ce 0; Mg 0; CeSe -100.
ΔE = 1×(0) + 1×(-100) − 1×(-70) − 1×(0) = -30 ± 3 kcal/mol

PmN + Ca3N2: no products of lower energy found

---

2 Li3N + 3 Mg ⟶ 2 Li + Li2Mg + 2 LiMgN   -1.27 ± 0.9 eV
3 SiS2 + 4 Tm ⟶ 3 Si + 2 Tm2S3   -16.57 ± 0.4 eV
15 Al2O3 + 5 K2O ⟶ 2 KAl11O17 + 8 KAlO2   -12.44 ± 0.7 eV
Lu2O3 + Hf: no products of lower energy found
3 NiI2 + 3 Al ⟶ 2 AlI3 + Ni3Al   -4.93 ± 0.2 eV
ThCl4 + Cr: no products of lower energy found
BeTe + BaTe: no products of lower energy found
ReCl4 + BaCl2: no products of lower energy found

---

3 MnF4 + 4 Nd -> 3 Mn + 4 NdF3   -829 ± 9 kcal/mol
Tl2O + Pr2O3: no products of lower energy found
3 WBr4 + 4 Gd -> 3 W + 4 GdBr3   -596 ± 9 kcal/mol
PbS2 + Tc -> Pb + TcS2   -26 ± 3 kcal/mol
ThS2 + RuS2: no products of lower energy found
3 FeSe + 2 Rh -> 3 Fe + Rh2Se3   -18 ± 7 kcal/mol
3 PbO2 + 2 U -> Pb + 2 PbO + 2 UO2   -430 ± 5 kcal/mol
4 ZrBr4 + Hf -> HfBr4 + 4 ZrBr3   -81 ± 10 kcal/mol
7 CuSe + Sb2Se3 -> CuSe2 + 2 Cu3SbSe4   -10 ± 13 kcal/mol
9 TiF4 + 12 Eu -> 5 Ti + 12 EuF2 + 4 TiF3   -1185 ± 18 kcal/mol

---

3 Ce2S3 + 2 Ac -> Ac2S3 + 6 CeS
Formation energies (eV): Ce2S3 -12.323; Ac 0.000; Ac2S3 -12.433; CeS -4.753.
ΔE = 1×(-12.433) + 6×(-4.753) − 3×(-12.323) − 2×(0.000) ≈ -3.98 ± 1.5 eV

TaCl5 + RuCl3: no products of lower energy found

AuF3 + MoF6: no products of lower energy found

CaSe + Dy2Se3: no products of lower energy found

24 PdS + 8 U -> Pd16S7 + Pd4S + 4 PdU2S4
Formation energies (eV): PdS -0.881; U 0.000; Pd16S7 -6.757; Pd4S -1.072; PdU2S4 -11.211.
ΔE = 1×(-6.757) + 1×(-1.072) + 4×(-11.211) − 24×(-0.881) − 8×(0.000) ≈ -31.53 ± 3 eV

CaTe + HgTe: no products of lower energy found

FeCl2 + 4 Ga -> GaCl2 + FeGa3
Formation energies (eV): FeCl2 -3.58; Ga 0.00; GaCl2 -3.74; FeGa3 -0.92.
ΔE = 1×(-3.74) + 1×(-0.92) − 1×(-3.58) − 4×(0.00) = -1.08 ± 0.14 eV

NdF3 + Pu: no products of lower energy found

ScN + TbN: no products of lower energy found

Ce2O3 + Nd: no products of lower energy found

---

B2O3 + Pt: no products of lower energy found
CF4 + 4 EuF2 ⟶ C + 4 EuF3   -155 ± 8 kcal/mol